## Crystal structures (computed, ±0.05 eV/atom)

### MgNb3
Space group Pm-3m (No. 221), 4 atoms in the conventional cell
Cell: a = 4.174 Å
Mg ×1 at 0.5000 0.5000 0.5000; neighbours 12 Nb at 2.95 Å
Nb ×3 at 0.0000 0.0000 0.5000; neighbours 4 Mg at 2.95 Å, 8 Nb at 2.95 Å
Volume 72.7 Å³ per formula unit, formation energy 0.280 eV/atom

### MgNb3
Space group Fm-3m (No. 225), 16 atoms in the conventional cell
Cell: a = 6.629 Å
Mg ×4 at 0.0000 0.5000 0.0000; neighbours 14 Nb at 2.87–3.31 Å
Nb ×8 at 0.7500 0.2500 0.2500; neighbours 10 Nb at 2.87–3.31 Å, 4 Mg at 2.87 Å
Nb ×4 at 0.0000 0.0000 0.0000; neighbours 8 Nb at 2.87 Å, 6 Mg at 3.31 Å
Volume 72.8 Å³ per formula unit, formation energy 0.291 eV/atom

### Mg149Nb
Space group P-6m2 (No. 187), 150 atoms in the conventional cell
Cell: a = 15.881 Å, c = 15.527 Å
Mg ×6 at 0.2692 0.3339 0.0000; neighbours 12 Mg at 3.15–3.25 Å
Mg ×6 at 0.8600 0.5269 0.0000; neighbours 11 Mg at 3.06–3.25 Å, 1 Nb at 3.07 Å
Mg ×3 at 0.2664 0.5329 0.0000; neighbours 12 Mg at 3.17–3.19 Å
Mg ×3 at 0.0673 0.5336 0.0000; neighbours 12 Mg at 3.15–3.24 Å
Mg ×3 at 0.8664 0.7329 0.0000; neighbours 12 Mg at 3.17–3.22 Å
Mg ×3 at 0.8662 0.9331 0.0000; neighbours 12 Mg at 3.17–3.20 Å
Mg ×6 at 0.7311 0.4623 0.1609; neighbours 11 Mg at 3.06–3.23 Å, 1 Nb at 3.06 Å
Mg ×6 at 0.9335 0.4668 0.1662; neighbours 12 Mg at 3.16–3.18 Å
Mg ×6 at 0.7331 0.8665 0.1663; neighbours 12 Mg at 3.17–3.19 Å
Mg ×12 at 0.9330 0.6666 0.1665; neighbours 12 Mg at 3.15–3.23 Å
Mg ×2 at 0.3333 0.6667 0.1667; neighbours 12 Mg at 3.17 Å
Mg ×12 at 0.3335 0.4666 0.1669; neighbours 12 Mg at 3.17–3.18 Å
Mg ×6 at 0.9335 0.8670 0.1669; neighbours 12 Mg at 3.17 Å
Mg ×12 at 0.8658 0.5328 0.3314; neighbours 12 Mg at 3.15–3.23 Å
Mg ×12 at 0.2668 0.3333 0.3332; neighbours 12 Mg at 3.17–3.19 Å
Mg ×6 at 0.2667 0.5333 0.3335; neighbours 12 Mg at 3.17 Å
Mg ×2 at 0.6667 0.3333 0.3337; neighbours 12 Mg at 3.17–3.22 Å
Mg ×6 at 0.0666 0.5333 0.3338; neighbours 12 Mg at 3.16–3.19 Å
Mg ×6 at 0.8668 0.7337 0.3337; neighbours 12 Mg at 3.16–3.18 Å
Mg ×6 at 0.0666 0.9334 0.3336; neighbours 12 Mg at 3.17 Å
Mg ×3 at 0.9327 0.4664 0.5000; neighbours 12 Mg at 3.17–3.20 Å
Mg ×3 at 0.7335 0.4669 0.5000; neighbours 12 Mg at 3.17–3.19 Å
Mg ×6 at 0.1335 0.4670 0.5000; neighbours 12 Mg at 3.16–3.18 Å
Mg ×6 at 0.9332 0.6661 0.5000; neighbours 12 Mg at 3.17–3.20 Å
Mg ×1 at 0.3333 0.6667 0.5000; neighbours 12 Mg at 3.17 Å
Mg ×3 at 0.1335 0.8665 0.5000; neighbours 12 Mg at 3.17 Å
Mg ×3 at 0.9333 0.8665 0.5000; neighbours 12 Mg at 3.16–3.18 Å
Nb ×1 at 0.6667 0.3333 0.0000; neighbours 12 Mg at 3.06 Å
Volume 3391.4 Å³ per formula unit, formation energy 0.008 eV/atom

### Mg7Nb
Space group P-6m2 (No. 187), 8 atoms in the conventional cell
Cell: a = 6.292 Å, c = 4.956 Å
Mg ×3 at 0.1651 0.3302 0.0000; neighbours 10 Mg at 3.08–3.18 Å, 2 Nb at 3.15 Å
Mg ×3 at 0.8253 0.1747 0.5000; neighbours 10 Mg at 2.99–3.30 Å, 2 Nb at 3.02 Å
Mg ×1 at 0.3333 0.6667 0.5000; neighbours 12 Mg at 3.08–3.15 Å
Nb ×1 at 0.6667 0.3333 0.0000; neighbours 12 Mg at 3.02–3.15 Å
Volume 169.9 Å³ per formula unit, formation energy 0.161 eV/atom

### Mg6NbNi
Space group Amm2 (No. 38), 16 atoms in the conventional cell
Cell: a = 4.766 Å, b = 5.913 Å, c = 10.937 Å
Mg ×4 at 0.5000 0.7391 0.0820; neighbours 1 Ni at 2.81 Å, 8 Mg at 2.83–3.16 Å, 2 Nb at 3.01 Å
Mg ×2 at 0.5000 0.0000 0.3240; neighbours 10 Mg at 2.93–3.16 Å, 2 Ni at 2.96 Å
Mg ×4 at 0.0000 0.2556 0.4243; neighbours 8 Mg at 2.89–3.18 Å, 2 Nb at 2.94–3.28 Å, 2 Ni at 3.08 Å
Mg ×2 at 0.0000 0.0000 0.1687; neighbours 10 Mg at 2.93–3.18 Å, 2 Nb at 2.97 Å
Nb ×2 at 0.0000 0.5000 0.1905; neighbours 2 Ni at 2.69 Å, 10 Mg at 2.94–3.28 Å
Ni ×2 at 0.5000 0.5000 0.3042; neighbours 2 Nb at 2.69 Å, 8 Mg at 2.81–3.08 Å
Volume 154.1 Å³ per formula unit, formation energy 0.160 eV/atom

### Mg14NbNi
Space group P-6m2 (No. 187), 16 atoms in the conventional cell
Cell: a = 6.221 Å, c = 9.844 Å
Mg ×3 at 0.6633 0.8317 0.0000; neighbours 10 Mg at 3.03–3.14 Å, 2 Ni at 3.11 Å
Mg ×3 at 0.6742 0.8371 0.5000; neighbours 10 Mg at 3.02–3.18 Å, 2 Nb at 3.11 Å
Mg ×6 at 0.8240 0.1760 0.2437; neighbours 10 Mg at 2.94–3.28 Å, 1 Ni at 2.94 Å, 1 Nb at 3.04 Å
Mg ×2 at 0.3333 0.6667 0.2568; neighbours 12 Mg at 3.02–3.11 Å
Nb ×1 at 0.6667 0.3333 0.5000; neighbours 12 Mg at 3.04–3.11 Å
Ni ×1 at 0.6667 0.3333 0.0000; neighbours 12 Mg at 2.94–3.11 Å
Volume 329.9 Å³ per formula unit, formation energy 0.092 eV/atom

## Polymorphs of MgNb2O5 (±7 meV/atom)

1) Pm, 98.3 Å³ per formula unit, relative energy 0 meV/atom; a = 3.880 Å, b = 3.896 Å, c = 6.522 Å, β = 94.5 °
   Mg (0.256, 0.000, 0.943): 5 O at 2.03–2.15 Å
   Nb (0.259, 0.500, 0.301): 6 O at 1.97–2.06 Å
   Nb (0.793, 0.500, 0.706): 6 O at 2.02–2.19 Å
   O (0.271, 0.000, 0.256): 2 Nb at 1.97 Å, 1 Mg at 2.03 Å
   O (0.735, 0.000, 0.805): 2 Nb at 2.07 Å, 2 Mg at 2.13–2.15 Å
   O (0.139, 0.500, 0.987): 2 Mg at 2.03 Å, 2 Nb at 2.06–2.19 Å
   O (0.279, 0.500, 0.615): 3 Nb at 2.02–2.04 Å
   O (0.767, 0.500, 0.388): 3 Nb at 2.01–2.07 Å

2) Amm2, 106.4 Å³ per formula unit, relative energy 27 meV/atom; a = 4.082 Å, b = 3.875 Å, c = 13.457 Å
   Mg (0.500, 0.500, 0.800): 5 O at 1.97–2.06 Å
   Nb (0.000, 0.000, 0.861): 6 O at 1.90–2.30 Å
   Nb (0.000, 0.500, 0.642): 6 O at 1.88–2.32 Å
   O (0.500, 0.000, 0.851): 2 Nb at 2.04 Å, 2 Mg at 2.06 Å
   O (0.500, 0.500, 0.654): 1 Mg at 1.97 Å, 2 Nb at 2.05 Å
   O (0.000, 0.500, 0.502): 2 Nb at 1.88 Å
   O (0.000, 0.000, 0.690): 3 Nb at 2.04–2.30 Å
   O (0.000, 0.500, 0.815): 3 Nb at 2.04–2.32 Å, 2 Mg at 2.05 Å